Crystal structures (calculated, ±5 kJ/mol per atom)

CaMoN3
Space group C2/m (No. 12), 20 atoms in the conventional cell
Cell: a = 12.123 Å, b = 3.701 Å, c = 6.348 Å, β = 104.47 °
Ca ×4 at 0.3778 0.0000 0.1718; neighbours 6 N at 2.43–2.61 Å
Mo ×4 at 0.1493 0.0000 0.3590; neighbours 6 N at 1.76–2.63 Å
N ×4 at 0.1776 0.5000 0.4838; neighbours 3 Mo at 2.01–2.09 Å, 1 Ca at 2.44 Å
N ×4 at 0.3447 0.5000 0.9148; neighbours 1 Mo at 1.76 Å, 3 Ca at 2.43–2.61 Å
N ×4 at 0.0072 0.0000 0.6125; neighbours 1 N at 1.39 Å, 2 Mo at 1.95–2.63 Å, 2 Ca at 2.51 Å
Volume 68.9 Å³ per formula unit, formation energy -249 kJ/mol

Sr2Ca49Mo12N56O3
Space group P-1 (No. 2), 122 atoms in the conventional cell
Cell: a = 10.514 Å, b = 12.320 Å, c = 15.890 Å, α = 102.73 °, β = 95.23 °, γ = 109.86 °
Sr: neighbours 2 O at 2.60–2.68 Å, 6 N at 2.65–3.03 Å
Ca: neighbours 4 to 6 N at 2.33–3.15 Å, 0 to 1 O at 2.26–2.66 Å
Mo: neighbours 4 N at 1.84–1.91 Å
N: neighbours 0 to 1 Mo at 1.84–1.91 Å, 3 to 6 Ca at 2.33–3.15 Å, 0 to 1 Sr at 2.65–3.03 Å
O: neighbours 4 to 5 Ca at 2.26–2.66 Å, 1 to 2 Sr at 2.60–2.68 Å
Volume 1857.2 Å³ per formula unit, formation energy -13638 kJ/mol

Ca3MoO6
Space group Fm-3m (No. 225), 40 atoms in the conventional cell
Cell: a = 8.129 Å
Ca ×4 at 0.5000 0.0000 0.5000; neighbours 6 O at 2.18 Å
Ca ×8 at 0.7500 0.7500 0.2500; neighbours 12 O at 2.88 Å
Mo ×4 at 0.5000 0.0000 0.0000; neighbours 6 O at 1.89 Å
O ×24 at 0.7676 0.0000 0.5000; neighbours 1 Mo at 1.89 Å, 5 Ca at 2.18–2.88 Å
Volume 134.3 Å³ per formula unit, formation energy -2602 kJ/mol

CaMo2O4
Space group P1 (No. 1), 42 atoms in the conventional cell
Cell: a = 5.806 Å, b = 5.807 Å, c = 17.273 Å, α = 89.58 °, β = 80.83 °, γ = 60.60 °
Ca ×1 at 0.7569 0.6198 0.0083; neighbours 6 O at 2.30–2.44 Å
Ca ×1 at 0.1925 0.9085 0.3482; neighbours 6 O at 2.32–2.46 Å
Ca ×1 at 0.5405 0.2309 0.3501; neighbours 6 O at 2.26–2.48 Å
Ca ×1 at 0.1972 0.5755 0.6755; neighbours 6 O at 2.21–2.59 Å
Ca ×1 at 0.1117 0.9303 0.0164; neighbours 6 O at 2.28–2.48 Å
Ca ×1 at 0.0804 0.9645 0.5326; neighbours 6 O at 2.17–2.33 Å
Mo ×1 at 0.1577 0.2049 0.1778; neighbours 6 O at 2.03–2.18 Å, 3 Mo at 2.50–2.63 Å
Mo ×1 at 0.1412 0.6432 0.1801; neighbours 6 O at 2.03–2.18 Å, 3 Mo at 2.50–2.64 Å
Mo ×1 at 0.6170 0.4802 0.5099; neighbours 6 O at 2.02–2.16 Å, 2 Mo at 2.47–2.54 Å
Mo ×1 at 0.6064 0.2172 0.1739; neighbours 6 O at 2.07–2.19 Å, 3 Mo at 2.60–2.69 Å
Mo ×1 at 0.6128 0.9079 0.5128; neighbours 6 O at 2.03–2.16 Å, 2 Mo at 2.47–2.59 Å
Mo ×1 at 0.6582 0.6606 0.6844; neighbours 6 O at 2.07–2.27 Å
Mo ×1 at 0.6916 0.6311 0.1838; neighbours 6 O at 2.06–2.18 Å, 3 Mo at 2.61–2.69 Å
Mo ×1 at 0.7240 0.9109 0.8432; neighbours 6 O at 2.02–2.17 Å, 3 Mo at 2.49–2.66 Å
Mo ×1 at 0.0602 0.4689 0.5080; neighbours 6 O at 2.04–2.13 Å, 2 Mo at 2.54–2.59 Å
Mo ×1 at 0.7144 0.3451 0.8432; neighbours 6 O at 2.04–2.19 Å, 3 Mo at 2.49–2.65 Å
Mo ×1 at 0.1773 0.9225 0.8398; neighbours 6 O at 2.06–2.17 Å, 3 Mo at 2.59–2.67 Å
Mo ×1 at 0.2618 0.3342 0.8452; neighbours 6 O at 2.07–2.25 Å, 3 Mo at 2.60–2.67 Å
O ×1 at 0.8462 0.8284 0.1075; neighbours 3 Mo at 2.11–2.19 Å, 2 Ca at 2.30–2.37 Å
O ×1 at 0.9325 0.0344 0.2408; neighbours 3 Mo at 2.16–2.18 Å, 2 Ca at 2.46–2.48 Å
O ×1 at 0.8773 0.3076 0.0997; neighbours 3 Mo at 2.09–2.13 Å, 2 Ca at 2.28–2.31 Å
O ×1 at 0.3692 0.8122 0.1152; neighbours 3 Mo at 2.18 Å, 2 Ca at 2.32–2.44 Å
O ×1 at 0.3113 0.1022 0.4418; neighbours 2 Mo at 2.10–2.14 Å, 3 Ca at 2.26–2.34 Å
O ×1 at 0.9519 0.5090 0.2631; neighbours 3 Mo at 2.03–2.06 Å
O ×1 at 0.3934 0.3017 0.5675; neighbours 3 Mo at 2.13–2.16 Å, 1 Ca at 2.21 Å
O ×1 at 0.4517 0.0184 0.2493; neighbours 3 Mo at 2.11–2.18 Å, 2 Ca at 2.39 Å
O ×1 at 0.3457 0.3403 0.0941; neighbours 3 Mo at 2.03–2.07 Å
O ×1 at 0.3121 0.5922 0.4422; neighbours 2 Mo at 2.10 Å, 3 Ca at 2.31–2.36 Å
O ×1 at 0.7975 0.1055 0.4443; neighbours 2 Mo at 2.13–2.16 Å, 3 Ca at 2.26–2.36 Å
O ×1 at 0.4208 0.5417 0.2574; neighbours 3 Mo at 2.08–2.12 Å, 2 Ca at 2.32 Å
O ×1 at 0.4265 0.5417 0.7718; neighbours 4 Mo at 2.09–2.19 Å, 1 Ca at 2.24 Å
O ×1 at 0.4051 0.7845 0.6028; neighbours 3 Mo at 2.07–2.15 Å, 2 Ca at 2.21–2.33 Å
O ×1 at 0.8534 0.3519 0.5972; neighbours 3 Mo at 2.07–2.11 Å, 1 Ca at 2.17 Å
O ×1 at 0.5006 0.7388 0.9067; neighbours 3 Mo at 2.17–2.19 Å, 2 Ca at 2.36–2.48 Å
O ×1 at 0.8098 0.6045 0.4274; neighbours 3 Mo at 2.02–2.04 Å
O ×1 at 0.4500 0.0033 0.7649; neighbours 4 Mo at 2.07–2.12 Å
O ×1 at 0.9217 0.5281 0.7778; neighbours 4 Mo at 2.16–2.27 Å, 1 Ca at 2.30 Å
O ×1 at 0.8639 0.7814 0.5995; neighbours 3 Mo at 2.08–2.13 Å, 2 Ca at 2.21–2.33 Å
O ×1 at 0.5177 0.2194 0.9262; neighbours 3 Mo at 2.02–2.07 Å
O ×1 at 0.0223 0.7213 0.9138; neighbours 3 Mo at 2.11–2.20 Å, 2 Ca at 2.34–2.41 Å
O ×1 at 0.9253 0.0292 0.7579; neighbours 3 Mo at 2.06–2.07 Å, 1 Ca at 2.59 Å
O ×1 at 0.9922 0.2464 0.9213; neighbours 3 Mo at 2.06–2.13 Å, 2 Ca at 2.30–2.37 Å
Volume 83.2 Å³ per formula unit, formation energy -1502 kJ/mol